# Polymorphs of Rb5NO5 (computed, machine-learned potential, ±7 meV/atom)

a) P1, 239.7 Å³ per formula unit, relative energy 0 meV/atom
   Rb: 5 to 8 O at 2.74–3.70 Å
   N: 2 O at 1.26 Å
   O: 0 to 1 N at 1.26 Å, 4 to 7 Rb at 2.74–3.70 Å

b) Cm, 253.3 Å³ per formula unit, relative energy 117 meV/atom
   Rb: 4 to 7 O at 2.72–3.66 Å
   N: 2 O at 1.20–1.37 Å
   O: 0 to 1 N at 1.20–1.37 Å, 0 to 1 O at 1.43 Å, 4 to 8 Rb at 2.72–3.66 Å

c) P1, 233.0 Å³ per formula unit, relative energy 126 meV/atom
   Rb: 4 to 8 O at 2.66–3.73 Å
   N: 2 O at 1.20–1.37 Å
   O: 0 to 1 N at 1.20–1.37 Å, 0 to 1 O at 1.39 Å, 4 to 7 Rb at 2.66–3.73 Å

# Crystal structures (±1.2 kcal/mol per atom)

### Rb15W7N19
Space group P-1 (No. 2), 82 atoms in the conventional cell
Cell: a = 7.039 Å, b = 12.730 Å, c = 19.764 Å, α = 90.28 °, β = 94.46 °, γ = 99.18 °
Rb ×2 at 0.5135 0.6242 0.4350; neighbours 7 N at 2.83–3.61 Å
Rb ×2 at 0.6261 0.1302 0.6551; neighbours 6 N at 2.87–3.26 Å
Rb ×2 at 0.7235 0.0180 0.1955; neighbours 6 N at 2.86–3.60 Å
Rb ×2 at 0.9473 0.0427 0.3870; neighbours 7 N at 2.76–3.59 Å
Rb ×2 at 0.7506 0.7538 0.2727; neighbours 6 N at 2.80–3.79 Å
Rb ×2 at 0.8527 0.1748 0.8295; neighbours 6 N at 2.91–3.73 Å
Rb ×2 at 0.8789 0.9011 0.8974; neighbours 6 N at 2.87–3.13 Å
Rb ×2 at 0.7163 0.0780 0.0012; neighbours 5 N at 2.81–3.30 Å
Rb ×2 at 0.6014 0.8940 0.5285; neighbours 7 N at 2.96–3.79 Å
Rb ×2 at 0.5728 0.4460 0.2808; neighbours 7 N at 2.95–3.55 Å
Rb ×2 at 0.9627 0.3383 0.0110; neighbours 7 N at 2.75–3.69 Å
Rb ×2 at 0.9353 0.6705 0.7879; neighbours 7 N at 2.88–3.55 Å
Rb ×2 at 0.7537 0.2646 0.3889; neighbours 7 N at 2.77–3.81 Å
Rb ×2 at 0.6108 0.3906 0.8433; neighbours 6 N at 2.69–3.57 Å
Rb ×1 at 0.0000 0.5000 0.5000; neighbours 8 N at 2.96–3.78 Å
Rb ×1 at 0.5000 0.5000 0.0000; neighbours 6 N at 3.04–3.29 Å
W ×2 at 0.5699 0.2725 0.1210; neighbours 4 N at 1.78–1.93 Å
W ×2 at 0.8823 0.4143 0.6848; neighbours 4 N at 1.78–1.94 Å
W ×2 at 0.7473 0.6598 0.6037; neighbours 4 N at 1.78–1.94 Å
W ×2 at 0.9752 0.7772 0.4460; neighbours 4 N at 1.79–1.97 Å
W ×2 at 0.8564 0.5441 0.1414; neighbours 4 N at 1.77–1.93 Å
W ×2 at 0.6514 0.8683 0.7270; neighbours 4 N at 1.80–1.97 Å
W ×2 at 0.6855 0.7883 0.0576; neighbours 4 N at 1.81–1.97 Å
N ×2 at 0.7759 0.2086 0.1185; neighbours 1 W at 1.78 Å, 5 Rb at 2.81–3.02 Å
N ×2 at 0.9636 0.3249 0.6211; neighbours 2 W at 1.88–1.97 Å, 4 Rb at 3.08–3.61 Å
N ×2 at 0.5498 0.0824 0.3163; neighbours 1 W at 1.80 Å, 5 Rb at 2.84–3.35 Å
N ×2 at 0.5752 0.7860 0.8075; neighbours 2 W at 1.89–1.97 Å, 4 Rb at 2.87–3.51 Å
N ×2 at 0.6518 0.4235 0.1361; neighbours 2 W at 1.93 Å, 5 Rb at 2.98–3.69 Å
N ×2 at 0.4960 0.3960 0.4228; neighbours 1 W at 1.78 Å, 6 Rb at 2.77–3.79 Å
N ×2 at 0.8188 0.1206 0.5306; neighbours 1 W at 1.82 Å, 6 Rb at 2.91–3.40 Å
N ×2 at 0.8789 0.7074 0.5274; neighbours 2 W at 1.88–1.96 Å, 5 Rb at 2.93–3.59 Å
N ×2 at 0.8976 0.8885 0.0558; neighbours 1 W at 1.81 Å, 7 Rb at 2.95–3.60 Å
N ×2 at 0.7794 0.8347 0.4060; neighbours 1 W at 1.79 Å, 5 Rb at 2.76–3.11 Å
N ×2 at 0.7521 0.7735 0.6643; neighbours 2 W at 1.87–1.97 Å, 6 Rb at 3.07–3.81 Å
N ×2 at 0.9503 0.4863 0.9035; neighbours 1 W at 1.77 Å, 4 Rb at 2.69–3.29 Å
N ×2 at 0.5781 0.7548 0.9641; neighbours 2 W at 1.91–1.96 Å, 4 Rb at 2.98–3.62 Å
N ×2 at 0.7625 0.6609 0.1008; neighbours 2 W at 1.88–1.97 Å, 5 Rb at 2.91–3.60 Å
N ×2 at 0.8401 0.9791 0.7515; neighbours 1 W at 1.81 Å, 5 Rb at 2.91–3.25 Å
N ×2 at 0.9420 0.5751 0.2341; neighbours 2 W at 1.90–1.94 Å, 5 Rb at 2.95–3.57 Å
N ×2 at 0.8750 0.5514 0.6481; neighbours 2 W at 1.90–1.94 Å, 5 Rb at 3.11–3.55 Å
N ×2 at 0.6480 0.3575 0.7072; neighbours 1 W at 1.78 Å, 6 Rb at 2.76–3.73 Å
N ×2 at 0.5090 0.8354 0.1073; neighbours 1 W at 1.81 Å, 5 Rb at 2.90–3.79 Å
Volume 871.4 Å³ per formula unit, formation energy -397 kcal/mol

---

### Rb3W2N5
Space group I4_1 (No. 80), 80 atoms in the conventional cell
Cell: a = 13.081 Å, c = 9.707 Å
Rb ×8 at 0.7890 0.5888 0.0136; neighbours 6 N at 2.82–3.36 Å
Rb ×8 at 0.2630 0.5882 0.6852; neighbours 7 N at 2.80–3.69 Å
Rb ×4 at 0.5000 0.0000 0.7148; neighbours 8 N at 3.02–3.36 Å
Rb ×4 at 0.5000 0.5000 0.9831; neighbours 4 N at 2.78–2.86 Å
W ×8 at 0.6164 0.6857 0.6904; neighbours 4 N at 1.75–1.94 Å
W ×8 at 0.7230 0.4040 0.2802; neighbours 4 N at 1.76–1.92 Å
N ×8 at 0.6420 0.5833 0.8018; neighbours 1 W at 1.75 Å, 3 Rb at 2.78–2.82 Å
N ×8 at 0.5063 0.1358 0.4638; neighbours 1 W at 1.76 Å, 4 Rb at 2.86–3.06 Å
N ×8 at 0.6599 0.8091 0.7753; neighbours 2 W at 1.90 Å, 4 Rb at 2.95–3.65 Å
N ×8 at 0.6519 0.3020 0.3837; neighbours 2 W at 1.90 Å, 5 Rb at 3.36–3.69 Å
N ×8 at 0.8148 0.4705 0.4055; neighbours 2 W at 1.92–1.94 Å, 3 Rb at 3.00–3.07 Å
Volume 207.6 Å³ per formula unit, formation energy -93 kcal/mol

---

### Rb3YN6
Space group R-3c (No. 167), 60 atoms in the conventional cell
Cell: a = 8.809 Å, c = 16.461 Å
Rb ×18 at 0.0971 0.6667 0.9167; neighbours 10 N at 2.88–3.74 Å
Y ×6 at 0.3333 0.6667 0.6667; neighbours 6 N at 2.34 Å
N ×36 at 0.2600 0.8512 0.5963; neighbours 1 N at 1.23 Å, 1 Y at 2.34 Å, 5 Rb at 2.88–3.74 Å
Volume 184.4 Å³ per formula unit, formation energy -45 kcal/mol

# Crystal structures (±0.05 eV per atom)

### RbFeN
Space group P2_1/c (No. 14), 12 atoms in the conventional cell
Cell: a = 3.626 Å, b = 10.873 Å, c = 6.665 Å, β = 106.72 °
Rb ×4; neighbours 3 N at 2.97–3.11 Å
Fe ×4; neighbours 3 N at 1.85–1.92 Å, 2 Fe at 2.39–2.41 Å
N ×4; neighbours 3 Fe at 1.85–1.92 Å, 3 Rb at 2.97–3.11 Å
Volume 62.9 Å³ per formula unit, formation energy 0.07 eV per formula unit

### HgSe
Space group F-43m (No. 216), 8 atoms in the conventional cell
Cell: a = 6.087 Å
Hg ×4; neighbours 4 Se at 2.64 Å
Se ×4; neighbours 4 Hg at 2.64 Å
Volume 56.4 Å³ per formula unit, formation energy -0.55 eV per formula unit

### Li8FeO5F
Space group P1 (No. 1), 15 atoms in the conventional cell
Cell: a = 5.282 Å, b = 5.330 Å, c = 5.791 Å, α = 91.03 °, β = 115.34 °, γ = 116.80 °
Li ×1; neighbours 3 O at 1.89–2.04 Å, 1 F at 1.89 Å
Li ×1; neighbours 4 O at 1.88–2.08 Å
Li ×1; neighbours 4 O at 1.87–2.03 Å
Li ×1; neighbours 4 O at 2.01–2.29 Å, 1 F at 2.24 Å
Li ×1; neighbours 4 O at 1.95–2.29 Å
Li ×1; neighbours 3 O at 1.86–2.09 Å, 1 F at 1.92 Å
Li ×1; neighbours 1 F at 1.86 Å, 3 O at 1.86–1.96 Å
Li ×1; neighbours 3 O at 1.84–1.92 Å, 1 F at 1.88 Å
Fe ×1; neighbours 5 O at 1.94–2.07 Å
O ×1; neighbours 6 Li at 1.90–2.29 Å, 1 Fe at 1.94 Å
O ×1; neighbours 5 Li at 1.86–2.08 Å, 1 Fe at 1.99 Å
O ×1; neighbours 6 Li at 1.89–2.14 Å, 1 Fe at 2.07 Å
O ×1; neighbours 6 Li at 1.84–2.29 Å, 1 Fe at 2.02 Å
O ×1; neighbours 5 Li at 1.87–1.96 Å, 1 Fe at 1.98 Å
F ×1; neighbours 5 Li at 1.86–2.24 Å
Volume 126.9 Å³ per formula unit, formation energy -32.30 eV per formula unit

# Polymorphs of RbNO3 (±0.8 kcal/mol)

A) P3_1, 74.5 Å³ per formula unit, relative energy 0.0 kcal/mol; a = 10.303 Å, c = 7.294 Å
   Rb: 12 O at 2.88–3.53 Å
   N: 3 O at 1.24–1.26 Å
   O: 1 N at 1.24–1.26 Å, 4 Rb at 2.88–3.53 Å
B) R-3c, 95.4 Å³ per formula unit, relative energy 4.3 kcal/mol; a = 5.743 Å, c = 20.036 Å
   Rb: 6 O at 2.86 Å
   N: 3 O at 1.25 Å
   O: 1 N at 1.25 Å, 2 Rb at 2.86 Å
C) R3m, 82.4 Å³ per formula unit, relative energy 0.6 kcal/mol; a = 5.646 Å, c = 8.961 Å
   Rb: 9 O at 2.90–2.99 Å
   N: 3 O at 1.25 Å
   O: 1 N at 1.25 Å, 3 Rb at 2.90–2.99 Å
D) P3_2, 74.4 Å³ per formula unit, relative energy 0.0 kcal/mol; a = 10.297 Å, c = 7.296 Å
   Rb: 12 O at 2.88–3.53 Å
   N: 3 O at 1.24–1.26 Å
   O: 1 N at 1.24–1.26 Å, 4 Rb at 2.88–3.53 Å

# Polymorphs of Rb3Na (±0.6 kcal/mol)

a) I4/mmm, 286.0 Å³ per formula unit, energy above the lowest 0.3 kcal/mol; a = 6.678 Å, c = 12.827 Å
   Rb (0.000, 0.500, 0.250): 8 Rb at 4.63–4.72 Å, 4 Na at 4.63 Å
   Rb (0.500, 0.500, 0.000): 8 Rb at 4.63 Å, 4 Na at 4.72 Å
   Na (0.500, 0.500, 0.500): 12 Rb at 4.63–4.72 Å
b) Fm-3m, 281.8 Å³ per formula unit, energy above the lowest 0.3 kcal/mol; a = 10.408 Å
   Rb (0.250, 0.750, 0.250): 10 Rb at 4.51–5.20 Å, 4 Na at 4.51 Å
   Rb (0.000, 0.000, 0.000): 8 Rb at 4.51 Å
   Na (0.000, 0.000, 0.500): 8 Rb at 4.51 Å
c) Pm-3m, 287.8 Å³ per formula unit, energy above the lowest 0.3 kcal/mol; a = 6.602 Å
   Rb (0.500, 0.000, 0.000): 4 Na at 4.67 Å, 8 Rb at 4.67 Å
   Na (0.500, 0.500, 0.500): 12 Rb at 4.67 Å
d) P6_3/mmc, 285.2 Å³ per formula unit, energy above the lowest 0.0 kcal/mol; a = 9.378 Å, c = 7.491 Å
   Rb (0.172, 0.345, 0.250): 8 Rb at 4.53–4.85 Å, 4 Na at 4.57–4.69 Å
   Na (0.333, 0.667, 0.750): 12 Rb at 4.57–4.69 Å

# Polymorphs of RbNa3 (±7 meV/atom)

a) P6_3/mmc, 198.1 Å³ per formula unit, energy above the lowest 0 meV/atom; a = 8.473 Å, c = 6.373 Å
   Rb (0.333, 0.667, 0.750): 12 Na at 4.20–4.25 Å
   Na (0.147, 0.294, 0.250): 6 Na at 3.74–3.85 Å, 4 Rb at 4.20–4.25 Å
b) I4/mmm, 193.2 Å³ per formula unit, energy above the lowest 4 meV/atom; a = 5.997 Å, c = 10.746 Å
   Rb (0.500, 0.500, 0.500): 12 Na at 4.03–4.24 Å
   Na (0.500, 0.000, 0.750): 4 Rb at 4.03 Å, 4 Na at 4.03 Å
   Na (0.000, 0.000, 0.500): 8 Na at 4.03 Å, 4 Rb at 4.24 Å

# Polymorphs of RbNaMg14 (±10 kJ/mol)

a) P-6m2, 409.6 Å³ per formula unit, relative energy 29.5 kJ/mol; a = 6.671 Å, c = 10.630 Å
   Rb: 12 Mg at 3.34–3.43 Å
   Na: 12 Mg at 3.24–3.34 Å
   Mg: 10 to 12 Mg at 3.17–3.48 Å, 0 to 2 Na at 3.24–3.34 Å, 0 to 2 Rb at 3.34–3.43 Å

b) Amm2, 406.5 Å³ per formula unit, relative energy 0.0 kJ/mol; a = 10.870 Å, b = 6.392 Å, c = 11.699 Å
   Rb: 2 Na at 3.20 Å, 10 Mg at 3.33–3.53 Å
   Na: 2 Rb at 3.20 Å, 10 Mg at 3.31–3.51 Å
   Mg: 6 to 12 Mg at 3.11–3.43 Å, 0 to 2 Na at 3.31–3.51 Å, 0 to 2 Rb at 3.33–3.53 Å

# Crystal structures (±1.2 kcal/mol per atom)

### Rb3Na
Space group Fm-3m (No. 225), 16 atoms in the conventional cell
Cell: a = 10.408 Å
Rb ×8 at 0.2500 0.7500 0.2500
Rb ×4 at 0.0000 0.0000 0.0000
Na ×4 at 0.0000 0.0000 0.5000
Volume 281.8 Å³ per formula unit, formation energy 2 kcal/mol

---

### RbNa3
Space group P6_3/mmc (No. 194), 8 atoms in the conventional cell
Cell: a = 8.473 Å, c = 6.373 Å
Rb ×2 at 0.3333 0.6667 0.7500
Na ×6 at 0.1470 0.2941 0.2500
Volume 198.1 Å³ per formula unit, formation energy 3 kcal/mol

---

### Rb3Na
Space group Pm-3m (No. 221), 4 atoms in the conventional cell
Cell: a = 6.602 Å
Rb ×3 at 0.5000 0.0000 0.0000
Na ×1 at 0.5000 0.5000 0.5000
Volume 287.8 Å³ per formula unit, formation energy 2 kcal/mol

---

### RbNa2Sb
Space group Fm-3m (No. 225), 16 atoms in the conventional cell
Cell: a = 7.787 Å
Rb ×4 at 0.5000 0.5000 0.5000
Na ×8 at 0.2500 0.7500 0.7500
Sb ×4 at 0.0000 0.0000 0.0000
Volume 118.1 Å³ per formula unit, formation energy -48 kcal/mol